Relaxed crystal structures (computed, machine-learned potential, ±0.05 eV/atom)

Ba6Fe3Si8C2Cl3O30
Space group P1 (No. 1), 52 atoms in the conventional cell
Cell: a = 7.098 Å, b = 10.684 Å, c = 10.697 Å, α = 119.95 °, β = 90.00 °, γ = 90.00 °
Ba ×1 at 0.4826 0.1614 0.8391
Ba ×1 at 0.4826 0.6777 0.8391
Ba ×1 at 0.4826 0.1620 0.3241
Ba ×1 at 0.9922 0.8530 0.1492
Ba ×1 at 0.9922 0.2962 0.1492
Ba ×1 at 0.9918 0.8548 0.7098
Fe ×1 at 0.4932 0.7700 0.2310
Fe ×1 at 0.4932 0.4609 0.2310
Fe ×1 at 0.4932 0.7697 0.5395
Si ×1 at 0.2246 0.5024 0.4989
Si ×1 at 0.2246 0.9965 0.4989
Si ×1 at 0.2255 0.5016 0.0033
Si ×1 at 0.7795 0.3334 0.6668
Si ×1 at 0.7664 0.5027 0.4984
Si ×1 at 0.7663 0.9956 0.4984
Si ×1 at 0.7653 0.5020 0.0041
Si ×1 at 0.2191 0.3334 0.6670
C ×1 at 0.3425 0.0007 0.0015
C ×1 at 0.7505 0.0008 0.0016
Cl ×1 at 0.0503 0.1737 0.8289
Cl ×1 at 0.0501 0.6550 0.8289
Cl ×1 at 0.0500 0.1733 0.3466
O ×1 at 0.6864 0.9226 0.5878
O ×1 at 0.6858 0.6645 0.0774
O ×1 at 0.6858 0.4128 0.0774
O ×1 at 0.6859 0.4133 0.3363
O ×1 at 0.6860 0.9229 0.3363
O ×1 at 0.6864 0.6651 0.5879
O ×1 at 0.9953 0.5095 0.4926
O ×1 at 0.9954 0.9830 0.4927
O ×1 at 0.9953 0.5085 0.0173
O ×1 at 0.4976 0.6669 0.3338
O ×1 at 0.7558 0.0698 0.9325
O ×1 at 0.7558 0.8627 0.9325
O ×1 at 0.7554 0.0697 0.1394
O ×1 at 0.9920 0.6468 0.2890
O ×1 at 0.9991 0.3337 0.6677
O ×1 at 0.3441 0.9310 0.0708
O ×1 at 0.3440 0.1397 0.0708
O ×1 at 0.3432 0.9312 0.8625
O ×1 at 0.3040 0.9204 0.5853
O ×1 at 0.3044 0.6641 0.0799
O ×1 at 0.3044 0.4157 0.0799
O ×1 at 0.3044 0.4161 0.3368
O ×1 at 0.3044 0.9207 0.3368
O ×1 at 0.3040 0.6648 0.5853
O ×1 at 0.2982 0.4165 0.5847
O ×1 at 0.2982 0.1681 0.5847
O ×1 at 0.2985 0.4161 0.8322
O ×1 at 0.7020 0.4160 0.5847
O ×1 at 0.7020 0.1685 0.5847
O ×1 at 0.7018 0.4157 0.8316
Volume 702.9 Å³ per formula unit, formation energy -2.764 eV/atom

BaCNSCl
Space group P2_1/m (No. 11), 10 atoms in the conventional cell
Cell: a = 5.845 Å, b = 4.621 Å, c = 8.540 Å, β = 100.44 °
Ba ×2 at 0.7960 0.7500 0.2002
C ×2 at 0.3995 0.2500 0.3476
S ×2 at 0.8597 0.7500 0.6031
N ×2 at 0.5845 0.2500 0.3122
Cl ×2 at 0.7451 0.2500 0.9477
Volume 113.4 Å³ per formula unit, formation energy -1.316 eV/atom

Ba3CCl4O3
Space group Pnma (No. 62), 44 atoms in the conventional cell
Cell: a = 8.329 Å, b = 9.463 Å, c = 12.273 Å
Ba ×4 at 0.4530 0.2500 0.5343
Ba ×8 at 0.5541 0.4918 0.1789
C ×4 at 0.2191 0.2500 0.7884
Cl ×4 at 0.5504 0.2500 0.9858
Cl ×4 at 0.3399 0.2500 0.2942
Cl ×8 at 0.6990 0.0415 0.4225
O ×8 at 0.1533 0.1314 0.8135
O ×4 at 0.3577 0.2500 0.7435
Volume 241.8 Å³ per formula unit, formation energy -2.799 eV/atom

Ba2CoC2O6F2
Space group Pbca (No. 61), 52 atoms in the conventional cell
Cell: a = 6.614 Å, b = 11.405 Å, c = 8.951 Å
Ba ×8 at 0.4882 0.1741 0.8916
Co ×4 at 0.5000 0.0000 0.5000
C ×8 at 0.2495 0.0891 0.2594
O ×8 at 0.3096 0.3229 0.6846
O ×8 at 0.6738 0.5020 0.8033
O ×8 at 0.7650 0.0906 0.0957
F ×8 at 0.5961 0.1552 0.5917
Volume 168.8 Å³ per formula unit, formation energy -2.534 eV/atom

Ba3CoC3N3
Space group P6_3/m (No. 176), 20 atoms in the conventional cell
Cell: a = 9.043 Å, c = 5.732 Å
Ba ×6 at 0.6219 0.6902 0.2500
Co ×2 at 0.6667 0.3333 0.2500
C ×6 at 0.4579 0.3050 0.2500
N ×6 at 0.3117 0.2827 0.2500
Volume 203.0 Å³ per formula unit, formation energy -0.658 eV/atom
Same arrangement of atoms: Ba3RhC3N3, Ba3IrC3N3

Cs3Ba4C3O9F5
Space group P6_3mc (No. 186), 48 atoms in the conventional cell
Cell: a = 11.412 Å, c = 7.561 Å
Cs ×6 at 0.2426 0.1213 0.5686
Ba ×2 at 0.3333 0.6667 0.8591
Ba ×6 at 0.5373 0.0745 0.9048
C ×6 at 0.8019 0.1981 0.1361
O ×6 at 0.8190 0.1810 0.9719
O ×12 at 0.8899 0.3057 0.2177
F ×6 at 0.5720 0.1439 0.5845
F ×2 at 0.6667 0.3333 0.0014
F ×2 at 0.0000 0.0000 0.3120
Volume 426.4 Å³ per formula unit, formation energy -2.852 eV/atom

BaCuCO3F2
Space group Pbcm (No. 57), 32 atoms in the conventional cell
Cell: a = 4.857 Å, b = 8.484 Å, c = 9.485 Å
Ba ×4 at 0.2283 0.7500 0.0000
Cu ×4 at 0.7484 0.9142 0.7500
C ×4 at 0.7097 0.9163 0.2500
O ×4 at 0.8857 0.8038 0.2500
O ×4 at 0.7873 0.0588 0.2500
O ×4 at 0.4497 0.8830 0.2500
F ×8 at 0.7413 0.9146 0.9508
Volume 97.7 Å³ per formula unit, formation energy -2.386 eV/atom

LiBa4CuC2O10
Space group I-42m (No. 121), 36 atoms in the conventional cell
Cell: a = 5.735 Å, c = 15.136 Å
Ba ×8 at 0.0000 0.5000 0.1180
Li ×2 at 0.5000 0.5000 0.0000
Cu ×2 at 0.5000 0.5000 0.5000
C ×4 at 0.0000 0.0000 0.2729
O ×8 at 0.1386 0.8614 0.2322
O ×4 at 0.0000 0.0000 0.3586
O ×8 at 0.2719 0.7281 0.4985
Volume 248.9 Å³ per formula unit, formation energy -2.395 eV/atom